Relaxed crystal structures (calculated, from a machine-learned potential, ±0.05 eV per atom)

PrMo8Ga40
Space group R-3 (No. 148), 147 atoms in the conventional cell
Cell: a = 13.944 Å, c = 15.297 Å
Pr ×3 at 0.6667 0.3333 0.3333; neighbours 12 Ga at 3.05–3.55 Å, 2 Mo at 3.31 Å
Ga ×3 at 0.0000 0.0000 0.5000; neighbours 12 Ga at 2.88–2.97 Å
Ga ×9 at 0.8333 0.6667 0.6667; neighbours 2 Mo at 2.55 Å, 8 Ga at 2.79–2.86 Å
Ga ×18 at 0.1358 0.2451 0.5062; neighbours 2 Mo at 2.64 Å, 8 Ga at 2.79–3.00 Å
Ga ×18 at 0.1143 0.9870 0.6523; neighbours 2 Mo at 2.62–2.66 Å, 7 Ga at 2.79–3.00 Å
Ga ×18 at 0.6437 0.6534 0.4300; neighbours 2 Mo at 2.59–2.61 Å, 6 Ga at 2.69–2.84 Å
Ga ×18 at 0.0064 0.8196 0.7774; neighbours 2 Mo at 2.56 Å, 6 Ga at 2.76–2.92 Å
Ga ×18 at 0.1749 0.4984 0.5344; neighbours 2 Mo at 2.62–2.64 Å, 5 Ga at 2.69–2.92 Å, 1 Pr at 3.05 Å
Ga ×18 at 0.8349 0.2084 0.3277; neighbours 2 Mo at 2.67–2.70 Å, 6 Ga at 2.70–2.98 Å, 1 Pr at 3.55 Å
Mo ×6 at 0.0000 0.0000 0.7833; neighbours 9 Ga at 2.56–2.62 Å, 1 Pr at 3.31 Å
Mo ×18 at 0.0141 0.3078 0.5945; neighbours 10 Ga at 2.55–2.70 Å
Volume 858.7 Å³ per formula unit, formation energy -9.58 eV per formula unit

Ga40Mo8S
Space group P1 (No. 1), 49 atoms in the conventional cell
Cell: a = 5.308 Å, b = 9.360 Å, c = 17.936 Å, α = 89.94 °, β = 90.00 °, γ = 73.53 °
Ga ×1 at 0.4355 0.2150 0.4689; neighbours 2 Mo at 2.56 Å, 6 Ga at 2.82–3.03 Å
Ga ×1 at 0.9194 0.2128 0.9673; neighbours 2 Mo at 2.56 Å, 4 Ga at 2.82–2.97 Å
Ga ×1 at 0.1326 0.7869 0.0328; neighbours 2 Mo at 2.56 Å, 4 Ga at 2.82–2.98 Å
Ga ×1 at 0.6504 0.7851 0.5310; neighbours 2 Mo at 2.56 Å, 6 Ga at 2.82–3.04 Å
Ga ×1 at 0.4704 0.9346 0.3964; neighbours 2 Mo at 2.62–2.63 Å, 6 Ga at 2.79–2.96 Å
Ga ×1 at 0.0367 0.9375 0.8924; neighbours 2 Mo at 2.54 Å, 3 Ga at 2.82–2.94 Å
Ga ×1 at 0.9742 0.0624 0.1077; neighbours 2 Mo at 2.54 Å, 3 Ga at 2.82–2.94 Å
Ga ×1 at 0.4050 0.0654 0.6035; neighbours 2 Mo at 2.61–2.63 Å, 6 Ga at 2.79–2.96 Å
Ga ×1 at 0.3846 0.2545 0.0722; neighbours 1 S at 2.63 Å, 2 Mo at 2.79–2.81 Å, 4 Ga at 2.85–2.93 Å
Ga ×1 at 0.8829 0.1940 0.5630; neighbours 5 Ga at 2.72–2.99 Å, 2 Mo at 2.90–3.23 Å
Ga ×1 at 0.0770 0.8057 0.4368; neighbours 5 Ga at 2.72–2.98 Å, 2 Mo at 2.90–3.23 Å
Ga ×1 at 0.6394 0.7451 0.9277; neighbours 1 S at 2.63 Å, 2 Mo at 2.79–2.81 Å, 4 Ga at 2.85–2.93 Å
Ga ×1 at 0.9494 0.1193 0.3954; neighbours 4 Ga at 2.82–2.93 Å, 2 Mo at 2.94–3.03 Å
Ga ×1 at 0.4504 0.1479 0.8701; neighbours 1 S at 2.69 Å, 2 Mo at 2.77–2.83 Å, 4 Ga at 2.79–3.05 Å
Ga ×1 at 0.5983 0.8531 0.1294; neighbours 1 S at 2.66 Å, 2 Mo at 2.77–2.83 Å, 3 Ga at 2.78–2.89 Å
Ga ×1 at 0.0682 0.8810 0.6049; neighbours 4 Ga at 2.82–2.93 Å, 2 Mo at 2.94–3.03 Å
Ga ×1 at 0.0088 0.5055 0.0016; neighbours 2 Mo at 2.56 Å, 8 Ga at 2.66–2.97 Å
Ga ×1 at 0.3922 0.5468 0.4938; neighbours 2 Mo at 2.58–2.60 Å, 6 Ga at 2.72–3.01 Å
Ga ×1 at 0.5145 0.4939 0.9982; neighbours 2 Mo at 2.56 Å, 8 Ga at 2.66–2.98 Å
Ga ×1 at 0.9389 0.4534 0.5063; neighbours 2 Mo at 2.58–2.61 Å, 6 Ga at 2.72–3.01 Å
Ga ×1 at 0.7920 0.9958 0.2627; neighbours 2 Mo at 2.52–2.58 Å, 5 Ga at 2.65–2.87 Å
Ga ×1 at 0.2858 0.9980 0.7538; neighbours 2 Mo at 2.53–2.55 Å, 7 Ga at 2.65–2.94 Å
Ga ×1 at 0.2854 0.0016 0.2459; neighbours 2 Mo at 2.53–2.55 Å, 7 Ga at 2.65–2.94 Å
Ga ×1 at 0.7863 0.0045 0.7376; neighbours 2 Mo at 2.52–2.58 Å, 6 Ga at 2.65–3.05 Å
Ga ×1 at 0.9290 0.6992 0.2909; neighbours 2 Mo at 2.55–2.64 Å, 6 Ga at 2.63–2.98 Å
Ga ×1 at 0.4131 0.7038 0.7832; neighbours 2 Mo at 2.59–2.61 Å, 6 Ga at 2.65–2.93 Å
Ga ×1 at 0.1166 0.2957 0.2168; neighbours 2 Mo at 2.59–2.61 Å, 6 Ga at 2.65–2.93 Å
Ga ×1 at 0.6287 0.3011 0.7090; neighbours 2 Mo at 2.55–2.64 Å, 6 Ga at 2.63–2.99 Å
Ga ×1 at 0.4809 0.5716 0.1470; neighbours 2 Mo at 2.58–2.61 Å, 6 Ga at 2.64–2.89 Å
Ga ×1 at 0.9771 0.5731 0.6459; neighbours 2 Mo at 2.56 Å, 6 Ga at 2.63–3.04 Å
Ga ×1 at 0.5504 0.4267 0.3543; neighbours 2 Mo at 2.56 Å, 6 Ga at 2.63–3.03 Å
Ga ×1 at 0.0518 0.4289 0.8527; neighbours 2 Mo at 2.59–2.61 Å, 6 Ga at 2.64–2.89 Å
Ga ×1 at 0.6191 0.2898 0.2150; neighbours 2 Mo at 2.57–2.59 Å, 6 Ga at 2.65–2.91 Å
Ga ×1 at 0.1267 0.2941 0.7122; neighbours 2 Mo at 2.55–2.62 Å, 6 Ga at 2.63–2.96 Å
Ga ×1 at 0.4202 0.7060 0.2880; neighbours 2 Mo at 2.55–2.61 Å, 6 Ga at 2.63–2.96 Å
Ga ×1 at 0.9097 0.7100 0.7849; neighbours 2 Mo at 2.57–2.59 Å, 6 Ga at 2.65–2.91 Å
Ga ×1 at 0.0499 0.4193 0.3575; neighbours 2 Mo at 2.56 Å, 5 Ga at 2.63–2.78 Å
Ga ×1 at 0.5496 0.4299 0.8495; neighbours 2 Mo at 2.60–2.63 Å, 6 Ga at 2.64–2.86 Å
Ga ×1 at 0.9792 0.5704 0.1502; neighbours 2 Mo at 2.60–2.63 Å, 6 Ga at 2.64–2.86 Å
Ga ×1 at 0.4690 0.5808 0.6425; neighbours 2 Mo at 2.56 Å, 5 Ga at 2.63–2.78 Å
Mo ×1 at 0.1121 0.8126 0.1751; neighbours 10 Ga at 2.55–2.83 Å
Mo ×1 at 0.6116 0.8135 0.6727; neighbours 10 Ga at 2.52–3.03 Å
Mo ×1 at 0.4249 0.1868 0.3272; neighbours 10 Ga at 2.52–3.03 Å
Mo ×1 at 0.9250 0.1871 0.8250; neighbours 10 Ga at 2.55–2.83 Å
Mo ×1 at 0.8419 0.3441 0.0940; neighbours 10 Ga at 2.54–2.81 Å
Mo ×1 at 0.3389 0.3543 0.5932; neighbours 10 Ga at 2.55–3.23 Å
Mo ×1 at 0.6932 0.6456 0.4068; neighbours 10 Ga at 2.55–3.23 Å
Mo ×1 at 0.1861 0.6560 0.9061; neighbours 10 Ga at 2.54–2.81 Å
S ×1 at 0.5168 0.9996 0.0006; neighbours 4 Ga at 2.63–2.69 Å
Volume 854.5 Å³ per formula unit, formation energy -8.52 eV per formula unit

GaMo4Se4S4
Space group R3m (No. 160), 39 atoms in the conventional cell
Cell: a = 7.118 Å, c = 17.122 Å
Ga ×3 at 0.6667 0.3333 0.3314; neighbours 4 Se at 2.36 Å
Mo ×9 at 0.9351 0.4676 0.8653; neighbours 3 S at 2.34 Å, 3 Se at 2.68–2.70 Å, 3 Mo at 2.75–2.87 Å
Mo ×3 at 0.6667 0.3333 0.7371; neighbours 3 S at 2.36 Å, 3 Se at 2.71 Å, 3 Mo at 2.75 Å
Se ×9 at 0.9686 0.4843 0.6219; neighbours 1 Ga at 2.37 Å, 3 Mo at 2.70 Å
Se ×3 at 0.6667 0.3333 0.4694; neighbours 1 Ga at 2.36 Å, 3 Mo at 2.68 Å
S ×9 at 0.3129 0.1565 0.7904; neighbours 3 Mo at 2.35 Å
S ×3 at 0.6667 0.3333 0.9622; neighbours 3 Mo at 2.34 Å
Volume 250.5 Å³ per formula unit, formation energy -10.85 eV per formula unit

GaVMo3S8
Space group R3m (No. 160), 39 atoms in the conventional cell
Cell: a = 6.804 Å, c = 16.994 Å
V ×3 at 0.6667 0.3333 0.7267; neighbours 6 S at 2.30–2.53 Å
Ga ×3 at 0.3333 0.6667 0.6688; neighbours 4 S at 2.27 Å
Mo ×9 at 0.9370 0.4685 0.8692; neighbours 6 S at 2.33–2.59 Å, 2 Mo at 2.76 Å
S ×3 at 0.3333 0.6667 0.8033; neighbours 1 Ga at 2.29 Å, 3 Mo at 2.59 Å
S ×9 at 0.6390 0.8195 0.9551; neighbours 1 Ga at 2.27 Å, 1 V at 2.53 Å, 2 Mo at 2.57 Å
S ×3 at 0.6667 0.3333 0.9694; neighbours 3 Mo at 2.33 Å
S ×9 at 0.3163 0.1582 0.7863; neighbours 1 V at 2.30 Å, 2 Mo at 2.34 Å
Volume 227.1 Å³ per formula unit, formation energy -12.36 eV per formula unit

ScMo8Ga40
Space group R-3 (No. 148), 147 atoms in the conventional cell
Cell: a = 13.964 Å, c = 15.126 Å
Sc ×3 at 0.3333 0.6667 0.6667; neighbours 12 Ga at 2.88–3.60 Å, 2 Mo at 3.16 Å
Ga ×3 at 0.0000 0.0000 0.5000; neighbours 12 Ga at 2.91–2.94 Å
Ga ×9 at 0.1667 0.3333 0.3333; neighbours 2 Mo at 2.53 Å, 8 Ga at 2.77–2.84 Å
Ga ×18 at 0.1345 0.2428 0.5062; neighbours 2 Mo at 2.63 Å, 8 Ga at 2.82–3.02 Å
Ga ×18 at 0.1140 0.9875 0.6564; neighbours 2 Mo at 2.64–2.66 Å, 7 Ga at 2.79–3.02 Å
Ga ×18 at 0.6388 0.6538 0.4323; neighbours 2 Mo at 2.58 Å, 6 Ga at 2.75–2.90 Å
Ga ×18 at 0.0044 0.8182 0.7792; neighbours 2 Mo at 2.57 Å, 6 Ga at 2.78–2.93 Å
Ga ×18 at 0.1797 0.5010 0.5462; neighbours 2 Mo at 2.61–2.65 Å, 5 Ga at 2.63–2.93 Å, 1 Sc at 2.88 Å
Ga ×18 at 0.8386 0.2086 0.3294; neighbours 6 Ga at 2.63–2.93 Å, 2 Mo at 2.66–2.69 Å, 1 Sc at 3.60 Å
Mo ×6 at 0.0000 0.0000 0.7910; neighbours 9 Ga at 2.58–2.64 Å, 1 Sc at 3.16 Å
Mo ×18 at 0.0136 0.3061 0.5956; neighbours 10 Ga at 2.53–2.69 Å
Volume 851.4 Å³ per formula unit, formation energy -9.23 eV per formula unit

GaMo4Se8
Space group R3m (No. 160), 39 atoms in the conventional cell
Cell: a = 7.221 Å, c = 17.339 Å
Ga ×3 at 0.3333 0.6667 0.6648; neighbours 4 Se at 2.40 Å
Mo ×9 at 0.6058 0.8029 0.1990; neighbours 6 Se at 2.45–2.72 Å, 1 Mo at 2.81 Å
Mo ×3 at 0.3333 0.6667 0.0698; neighbours 6 Se at 2.47–2.74 Å, 3 Mo at 2.81 Å
Se ×9 at 0.6349 0.8174 0.9552; neighbours 1 Ga at 2.40 Å, 3 Mo at 2.72–2.74 Å
Se ×3 at 0.3333 0.6667 0.8030; neighbours 1 Ga at 2.40 Å, 3 Mo at 2.69 Å
Se ×9 at 0.5170 0.4830 0.1221; neighbours 3 Mo at 2.46 Å
Se ×3 at 0.3333 0.6667 0.3008; neighbours 3 Mo at 2.45 Å
Volume 261.0 Å³ per formula unit, formation energy -9.31 eV per formula unit

Mo8Ga40Sn
Space group R-3 (No. 148), 147 atoms in the conventional cell
Cell: a = 13.912 Å, c = 15.280 Å
Ga ×3 at 0.0000 0.0000 0.5000; neighbours 12 Ga at 2.89–2.93 Å
Ga ×9 at 0.8333 0.6667 0.6667; neighbours 2 Mo at 2.56 Å, 8 Ga at 2.79–2.84 Å
Ga ×18 at 0.1324 0.2428 0.5032; neighbours 2 Mo at 2.65–2.67 Å, 9 Ga at 2.81–3.04 Å
Ga ×18 at 0.1147 0.9866 0.6533; neighbours 2 Mo at 2.59–2.67 Å, 8 Ga at 2.81–3.03 Å
Ga ×18 at 0.6443 0.6542 0.4316; neighbours 2 Mo at 2.59 Å, 7 Ga at 2.75–3.04 Å
Ga ×18 at 0.0041 0.8190 0.7796; neighbours 2 Mo at 2.55–2.57 Å, 6 Ga at 2.74–2.91 Å
Ga ×18 at 0.1830 0.5039 0.5450; neighbours 2 Mo at 2.64 Å, 5 Ga at 2.71–2.91 Å, 1 Sn at 2.87 Å
Ga ×18 at 0.8403 0.2043 0.3274; neighbours 2 Mo at 2.62–2.64 Å, 7 Ga at 2.71–3.03 Å
Sn ×3 at 0.0000 0.0000 0.0000; neighbours 6 Ga at 2.87 Å, 2 Mo at 3.34 Å
Mo ×6 at 0.0000 0.0000 0.7817; neighbours 9 Ga at 2.55–2.64 Å, 1 Sn at 3.34 Å
Mo ×18 at 0.0158 0.3104 0.5953; neighbours 10 Ga at 2.56–2.67 Å
Volume 853.7 Å³ per formula unit, formation energy -8.61 eV per formula unit

Ti2MoGa
Space group Fm-3m (No. 225), 16 atoms in the conventional cell
Cell: a = 6.298 Å
Ti ×8 at 0.2500 0.7500 0.7500; neighbours 4 Ga at 2.73 Å, 4 Mo at 2.73 Å, 6 Ti at 3.15 Å
Ga ×4 at 0.5000 0.5000 0.0000; neighbours 8 Ti at 2.73 Å, 6 Mo at 3.15 Å
Mo ×4 at 0.5000 0.0000 0.0000; neighbours 8 Ti at 2.73 Å, 6 Ga at 3.15 Å
Volume 62.5 Å³ per formula unit, formation energy -1.34 eV per formula unit